Crystal structures (computed, ±0.07 eV/atom)

### Th2SiGe
Space group Pmc2_1 (No. 26), 8 atoms in the conventional cell
Cell: a = 4.196 Å, b = 5.900 Å, c = 7.868 Å
Th ×2 at 0.0000 0.6216 0.6799; neighbours 4 Si at 3.03–3.06 Å, 3 Ge at 3.11–3.24 Å, 10 Th at 3.77–4.20 Å
Th ×2 at 0.5000 0.8744 0.3212; neighbours 4 Ge at 3.05–3.07 Å, 3 Si at 3.06–3.25 Å, 10 Th at 3.77–4.20 Å
Si ×2 at 0.5000 0.3886 0.4579; neighbours 2 Ge at 2.73 Å, 7 Th at 3.03–3.25 Å
Ge ×2 at 0.0000 0.1144 0.5409; neighbours 2 Si at 2.73 Å, 7 Th at 3.05–3.24 Å
Volume 97.4 Å³ per formula unit, formation energy −0.830 eV/atom

---

### U2Si3Ge3
Space group Pmmm (No. 47), 8 atoms in the conventional cell
Cell: a = 4.098 Å, b = 4.124 Å, c = 8.150 Å
U ×2 at 0.0000 0.5000 0.7464; neighbours 6 Si at 2.87–2.91 Å, 6 Ge at 2.91 Å, 6 U at 4.02–4.13 Å
Si ×1 at 0.0000 0.0000 0.5000; neighbours 4 U at 2.88 Å
Si ×1 at 0.5000 0.5000 0.0000; neighbours 4 U at 2.91 Å
Si ×1 at 0.5000 0.5000 0.5000; neighbours 4 U at 2.87 Å
Ge ×2 at 0.5000 0.0000 0.7426; neighbours 4 U at 2.91 Å
Ge ×1 at 0.0000 0.0000 0.0000; neighbours 4 U at 2.92 Å
Volume 137.7 Å³ per formula unit, formation energy −0.362 eV/atom